# AgHoSe2 polymorphs (computed, ±3 kJ/mol)

A) P2_12_12_1, 96.6 Å³ per formula unit, energy above the lowest 0.0 kJ/mol; a = 4.215 Å, b = 6.723 Å, c = 13.639 Å
   Ho (0.224, 0.796, 0.871): 6 Se at 2.81–2.86 Å
   Ag (0.500, 0.205, 0.125): 4 Se at 2.69 Å
   Se (0.730, 0.989, 0.974): 2 Ag at 2.70 Å, 3 Ho at 2.83–2.86 Å
   Se (0.724, 0.592, 0.774): 2 Ag at 2.69 Å, 3 Ho at 2.81–2.84 Å

B) Ima2, 95.0 Å³ per formula unit, energy above the lowest 10.6 kJ/mol; a = 5.635 Å, b = 11.969 Å, c = 5.635 Å
   Ho (0.750, 0.375, 0.745): 6 Se at 2.82 Å
   Ag (0.250, 0.124, 0.748): 6 Se at 2.82–3.16 Å
   Se (0.750, 0.362, 0.245): 3 Ho at 2.82 Å, 3 Ag at 2.82–3.15 Å
   Se (0.250, 0.388, 0.747): 3 Ag at 2.82–3.16 Å, 3 Ho at 2.82 Å

C) I4_1md, 95.9 Å³ per formula unit, energy above the lowest 9.5 kJ/mol; a = 5.609 Å, c = 12.192 Å
   Ho (0.500, 0.000, 0.748): 6 Se at 2.81–2.86 Å
   Ag (0.000, 0.500, 0.714): 5 Se at 2.81–2.88 Å
   Se (0.500, 0.000, 0.517): 3 Ho at 2.81 Å, 2 Ag at 2.88 Å
   Se (0.500, 0.000, 0.982): 3 Ho at 2.81–2.86 Å, 3 Ag at 2.81–2.83 Å

D) Cm, 95.9 Å³ per formula unit, energy above the lowest 9.5 kJ/mol; a = 13.416 Å, b = 5.609 Å, c = 5.607 Å, β = 114.6 °
   Ho (0.493, 0.500, 0.997): 6 Se at 2.81–2.86 Å
   Ho (0.243, 0.000, 0.746): 6 Se at 2.81–2.86 Å
   Ag (0.277, 0.500, 0.286): 5 Se at 2.80–2.88 Å
   Ag (0.027, 0.500, 0.527): 5 Se at 2.81–2.88 Å
   Se (0.009, 0.000, 0.512): 3 Ho at 2.81–2.86 Å, 3 Ag at 2.81–2.83 Å
   Se (0.474, 0.000, 0.976): 3 Ho at 2.81 Å, 2 Ag at 2.87–2.88 Å
   Se (0.259, 0.500, 0.766): 3 Ag at 2.80–2.83 Å, 3 Ho at 2.81–2.86 Å
   Se (0.224, 0.000, 0.228): 3 Ho at 2.81 Å, 2 Ag at 2.88 Å

E) P4/mmm, 92.4 Å³ per formula unit, energy above the lowest 41.5 kJ/mol; a = 4.069 Å, c = 5.580 Å
   Ho (0.500, 0.500, 0.500): 6 Se at 2.79–2.88 Å
   Ag (0.000, 0.000, 0.000): 6 Se at 2.79–2.88 Å
   Se (0.000, 0.000, 0.500): 2 Ag at 2.79 Å, 4 Ho at 2.88 Å
   Se (0.500, 0.500, 0.000): 2 Ho at 2.79 Å, 4 Ag at 2.88 Å

F) P1, 95.8 Å³ per formula unit, energy above the lowest 9.4 kJ/mol; a = 5.599 Å, b = 5.610 Å, c = 7.249 Å, α = 112.4 °, β = 112.5 °, γ = 90.0 °
   Ho (0.004, 0.994, 0.017): 6 Se at 2.79–2.86 Å
   Ho (0.750, 0.252, 0.517): 6 Se at 2.79–2.85 Å
   Ag (0.263, 0.697, 0.445): 5 Se at 2.76–3.01 Å
   Ag (0.458, 0.518, 0.942): 5 Se at 2.74–3.04 Å
   Se (0.981, 0.482, 0.985): 3 Ho at 2.79–2.85 Å, 3 Ag at 2.82–2.84 Å
   Se (0.522, 0.046, 0.056): 2 Ag at 2.74–3.04 Å, 3 Ho at 2.81 Å
   Se (0.237, 0.222, 0.485): 3 Ho at 2.79–2.86 Å, 3 Ag at 2.80–2.85 Å
   Se (0.795, 0.769, 0.555): 2 Ag at 2.76–3.01 Å, 3 Ho at 2.81–2.83 Å

---

# HoAgSn polymorphs (±1.9 kJ/mol)

1) P6_3mc, 68.1 Å³ per formula unit, energy above the lowest 0.0 kJ/mol
   Ho: 6 Ag at 3.02–3.50 Å, 6 Sn at 3.12–3.38 Å, 8 Ho at 3.65–4.64 Å
   Ag: 4 Sn at 2.76–2.99 Å, 6 Ho at 3.02–3.50 Å
   Sn: 4 Ag at 2.76–2.99 Å, 6 Ho at 3.12–3.38 Å
2) P-3m1, 70.8 Å³ per formula unit, energy above the lowest 102.3 kJ/mol
   Ho: 6 Ag at 3.14–3.30 Å, 6 Sn at 3.15–3.60 Å, 8 Ho at 3.33–4.77 Å
   Ag: 3 Ag at 2.77 Å, 1 Sn at 3.05 Å, 6 Ho at 3.14–3.30 Å
   Sn: 3 Sn at 2.86 Å, 1 Ag at 3.05 Å, 6 Ho at 3.15–3.60 Å
3) P-6m2, 67.1 Å³ per formula unit, energy above the lowest 23.0 kJ/mol
   Ho: 6 Ag at 3.23 Å, 6 Sn at 3.23 Å, 8 Ho at 3.50–4.70 Å
   Ag: 3 Sn at 2.71 Å, 6 Ho at 3.23 Å, 2 Ag at 3.50 Å
   Sn: 3 Ag at 2.71 Å, 6 Ho at 3.23 Å